Relaxed crystal structures (calculated, machine-learned potential, ±0.05 eV per atom)

SnH6CNI3
Space group Pc (No. 7), 48 atoms in the conventional cell
Cell: a = 8.941 Å, b = 8.390 Å, c = 15.263 Å, β = 125.58 °
Sn ×2 at 0.5154 0.2584 0.0017; neighbours 6 I at 2.99–3.28 Å
Sn ×2 at 0.0192 0.7488 0.0057; neighbours 6 I at 2.99–3.28 Å
H ×2 at 0.5239 0.2730 0.6834; neighbours 1 N at 1.03 Å
H ×2 at 0.4759 0.2218 0.3176; neighbours 1 N at 1.03 Å
H ×2 at 0.6567 0.7253 0.3168; neighbours 1 N at 1.02 Å
H ×2 at 0.3430 0.7768 0.6832; neighbours 1 N at 1.03 Å
H ×2 at 0.6609 0.4282 0.7494; neighbours 1 N at 1.03 Å
H ×2 at 0.3381 0.0680 0.2500; neighbours 1 N at 1.03 Å
H ×2 at 0.7875 0.2640 0.6779; neighbours 1 C at 1.09 Å
H ×2 at 0.2109 0.2304 0.3218; neighbours 1 C at 1.09 Å
H ×2 at 0.9309 0.7344 0.3220; neighbours 1 C at 1.09 Å
H ×2 at 0.0685 0.7682 0.6779; neighbours 1 C at 1.09 Å
H ×2 at 0.7834 0.0993 0.7504; neighbours 1 C at 1.09 Å
H ×2 at 0.2166 0.3965 0.2507; neighbours 1 C at 1.09 Å
C ×2 at 0.7996 0.2276 0.7500; neighbours 3 H at 1.09 Å, 1 N at 1.49 Å
C ×2 at 0.2000 0.2681 0.2503; neighbours 3 H at 1.09 Å, 1 N at 1.49 Å
I ×2 at 0.2164 0.2267 0.7460; neighbours 2 Sn at 3.01–3.21 Å
I ×2 at 0.7725 0.2762 0.2454; neighbours 2 Sn at 3.03–3.24 Å
I ×2 at 0.3167 0.9503 0.0259; neighbours 2 Sn at 3.01–3.28 Å
I ×2 at 0.6761 0.5502 0.9739; neighbours 2 Sn at 2.99–3.27 Å
I ×2 at 0.7618 0.0525 0.9744; neighbours 2 Sn at 3.01–3.28 Å
I ×2 at 0.2244 0.4533 0.0257; neighbours 2 Sn at 2.99–3.27 Å
N ×2 at 0.6505 0.3063 0.7499; neighbours 3 H at 1.02 Å, 1 C at 1.49 Å
N ×2 at 0.3495 0.1899 0.2506; neighbours 3 H at 1.03 Å, 1 C at 1.49 Å
Volume 232.8 Å³ per formula unit, formation energy -4.57 eV per formula unit

SnH20C7NI
Space group P2_1/c (No. 14), 120 atoms in the conventional cell
Cell: a = 13.651 Å, b = 6.707 Å, c = 13.351 Å, β = 95.13 °
Sn ×4 at 0.6316 0.6303 0.5964; neighbours 4 C at 2.14–2.19 Å
H ×4 at 0.7173 0.6753 0.4227; neighbours 1 C at 1.09 Å
H ×4 at 0.5887 0.6822 0.3964; neighbours 1 C at 1.09 Å
H ×4 at 0.6518 0.8985 0.4449; neighbours 1 C at 1.09 Å
H ×4 at 0.5077 0.9157 0.6519; neighbours 1 C at 1.09 Å
H ×4 at 0.4364 0.7019 0.6168; neighbours 1 C at 1.09 Å
H ×4 at 0.5050 0.7111 0.7356; neighbours 1 C at 1.09 Å
H ×4 at 0.6913 0.2592 0.5531; neighbours 1 C at 1.09 Å
H ×4 at 0.6578 0.2649 0.6794; neighbours 1 C at 1.09 Å
H ×4 at 0.5656 0.2464 0.5765; neighbours 1 C at 1.09 Å
H ×4 at 0.7528 0.6224 0.7665; neighbours 1 C at 1.09 Å
H ×4 at 0.7356 0.8769 0.7347; neighbours 1 C at 1.09 Å
H ×4 at 0.9164 0.6248 0.8109; neighbours 1 C at 1.09 Å
H ×4 at 0.9985 0.7652 0.7400; neighbours 1 C at 1.09 Å
H ×4 at 0.9061 0.8907 0.8047; neighbours 1 C at 1.09 Å
H ×4 at 0.8639 0.4268 0.6659; neighbours 1 C at 1.09 Å
H ×4 at 0.8314 0.5452 0.5478; neighbours 1 C at 1.09 Å
H ×4 at 0.9544 0.5612 0.6030; neighbours 1 C at 1.09 Å
H ×4 at 0.8495 0.0475 0.6498; neighbours 1 C at 1.09 Å
H ×4 at 0.9403 0.9165 0.5864; neighbours 1 C at 1.09 Å
H ×4 at 0.8137 0.9025 0.5408; neighbours 1 C at 1.09 Å
C ×4 at 0.6496 0.7361 0.4477; neighbours 3 H at 1.09 Å, 1 Sn at 2.14 Å
C ×4 at 0.5048 0.7535 0.6568; neighbours 3 H at 1.09 Å, 1 Sn at 2.14 Å
C ×4 at 0.6367 0.3111 0.6021; neighbours 3 H at 1.09 Å, 1 Sn at 2.14 Å
C ×4 at 0.7510 0.7297 0.7049; neighbours 2 H at 1.09 Å, 1 N at 1.50 Å, 1 Sn at 2.19 Å
C ×4 at 0.9247 0.7564 0.7647; neighbours 3 H at 1.09 Å, 1 N at 1.49 Å
C ×4 at 0.8774 0.5540 0.6184; neighbours 3 H at 1.09 Å, 1 N at 1.49 Å
C ×4 at 0.8650 0.9143 0.6075; neighbours 3 H at 1.09 Å, 1 N at 1.49 Å
I ×4 at 0.8268 0.2484 0.3772
N ×4 at 0.8537 0.7382 0.6733; neighbours 4 C at 1.49 Å
Volume 304.3 Å³ per formula unit, formation energy -4.09 eV per formula unit

SnH8C2NI3
Space group Pna2_1 (No. 33), 60 atoms in the conventional cell
Cell: a = 14.162 Å, b = 8.727 Å, c = 8.132 Å
Sn ×4 at 0.9982 0.9939 0.0102; neighbours 6 I at 2.97–3.47 Å
H ×4 at 0.8960 0.4246 0.5881; neighbours 1 C at 1.09 Å
H ×4 at 0.7908 0.5371 0.5874; neighbours 1 C at 1.09 Å
H ×4 at 0.7837 0.3328 0.5769; neighbours 1 C at 1.09 Å
H ×4 at 0.1352 0.4583 0.5192; neighbours 1 C at 1.09 Å
H ×4 at 0.1689 0.3408 0.3486; neighbours 1 C at 1.09 Å
H ×4 at 0.0597 0.4425 0.3437; neighbours 1 C at 1.09 Å
H ×4 at 0.2496 0.5824 0.3465; neighbours 1 N at 1.03 Å
H ×4 at 0.1501 0.6775 0.3473; neighbours 1 N at 1.03 Å
C ×4 at 0.8225 0.4298 0.6262; neighbours 3 H at 1.09 Å, 1 N at 1.48 Å
C ×4 at 0.1324 0.4446 0.3866; neighbours 3 H at 1.09 Å, 1 N at 1.48 Å
I ×4 at 0.8912 0.2186 0.2114; neighbours 2 Sn at 2.97–3.43 Å
I ×4 at 0.1715 0.9964 0.2214; neighbours 2 Sn at 3.00–3.36 Å
I ×4 at 0.0780 0.2536 0.8160; neighbours 2 Sn at 2.98–3.47 Å
N ×4 at 0.1805 0.5771 0.3086; neighbours 2 H at 1.03 Å, 2 C at 1.48 Å
Volume 251.3 Å³ per formula unit, formation energy -4.92 eV per formula unit

Sn3H28C9NI
Space group P2_13 (No. 198), 336 atoms in the conventional cell
Cell: a = 15.267 Å
Sn ×12 at 0.0339 0.7766 0.3336; neighbours 3 C at 2.13 Å, 1 N at 2.16 Å, 1 I at 3.73 Å
Sn ×12 at 0.9711 0.2134 0.6744; neighbours 3 C at 2.13 Å, 1 N at 2.16 Å, 1 I at 3.69 Å
H ×4 at 0.1995 0.8005 0.3005; neighbours 1 N at 1.03 Å
H ×4 at 0.8027 0.1973 0.6973; neighbours 1 N at 1.03 Å
H ×12 at 0.0263 0.6542 0.2087; neighbours 1 C at 1.09 Å
H ×12 at 0.1028 0.7358 0.1767; neighbours 1 C at 1.09 Å
H ×12 at 0.9876 0.7541 0.1634; neighbours 1 C at 1.09 Å
H ×12 at 0.9878 0.9444 0.3738; neighbours 1 C at 1.09 Å
H ×12 at 0.9145 0.8695 0.4242; neighbours 1 C at 1.09 Å
H ×12 at 0.9027 0.8937 0.3122; neighbours 1 C at 1.09 Å
H ×12 at 0.9711 0.6577 0.4459; neighbours 1 C at 1.09 Å
H ×12 at 0.0673 0.7027 0.4931; neighbours 1 C at 1.09 Å
H ×12 at 0.0758 0.6220 0.4099; neighbours 1 C at 1.09 Å
H ×12 at 0.9831 0.3822 0.7194; neighbours 1 C at 1.09 Å
H ×12 at 0.8747 0.3598 0.6826; neighbours 1 C at 1.09 Å
H ×12 at 0.9612 0.3771 0.6055; neighbours 1 C at 1.09 Å
H ×12 at 0.0164 0.1783 0.5057; neighbours 1 C at 1.09 Å
H ×12 at 0.0281 0.0823 0.5703; neighbours 1 C at 1.09 Å
H ×12 at 0.1084 0.1662 0.5761; neighbours 1 C at 1.09 Å
H ×12 at 0.9589 0.1847 0.8492; neighbours 1 C at 1.09 Å
H ×12 at 0.0697 0.2039 0.8183; neighbours 1 C at 1.09 Å
H ×12 at 0.0217 0.0992 0.8016; neighbours 1 C at 1.09 Å
C ×12 at 0.0379 0.7245 0.2043; neighbours 3 H at 1.09 Å, 1 Sn at 2.13 Å
C ×12 at 0.9503 0.8844 0.3644; neighbours 3 H at 1.09 Å, 1 Sn at 2.14 Å
C ×12 at 0.0382 0.6781 0.4329; neighbours 3 H at 1.09 Å, 1 Sn at 2.14 Å
C ×12 at 0.9442 0.3502 0.6693; neighbours 3 H at 1.09 Å, 1 Sn at 2.13 Å
C ×12 at 0.0388 0.1527 0.5684; neighbours 3 H at 1.09 Å, 1 Sn at 2.13 Å
C ×12 at 0.0096 0.1695 0.8015; neighbours 3 H at 1.09 Å, 1 Sn at 2.13 Å
I ×4 at 0.3065 0.6935 0.1935; neighbours 3 Sn at 3.69 Å
I ×4 at 0.6948 0.3052 0.8052; neighbours 3 Sn at 3.73 Å
N ×4 at 0.1606 0.8394 0.3394; neighbours 1 H at 1.03 Å, 3 Sn at 2.16 Å
N ×4 at 0.8417 0.1583 0.6583; neighbours 1 H at 1.03 Å, 3 Sn at 2.16 Å
Volume 444.8 Å³ per formula unit, formation energy -5.62 eV per formula unit

ZrH32C10N5I
Space group Pbca (No. 61), 392 atoms in the conventional cell
Cell: a = 14.037 Å, b = 15.316 Å, c = 16.726 Å
Zr ×8 at 0.3844 0.7411 0.9194; neighbours 5 N at 2.03–2.37 Å
H ×8 at 0.4515 0.6480 0.0867; neighbours 1 C at 1.09 Å
H ×8 at 0.4867 0.5756 0.0095; neighbours 1 C at 1.09 Å
H ×8 at 0.4106 0.5382 0.0880; neighbours 1 C at 1.09 Å
H ×8 at 0.2488 0.5660 0.9197; neighbours 1 C at 1.09 Å
H ×8 at 0.2901 0.4919 0.9934; neighbours 1 C at 1.09 Å
H ×8 at 0.3664 0.5242 0.9133; neighbours 1 C at 1.09 Å
H ×8 at 0.3863 0.9552 0.9221; neighbours 1 C at 1.09 Å
H ×8 at 0.3183 0.9353 0.8341; neighbours 1 C at 1.09 Å
H ×8 at 0.4249 0.9972 0.8283; neighbours 1 C at 1.09 Å
H ×8 at 0.4875 0.7836 0.7469; neighbours 1 C at 1.09 Å
H ×8 at 0.4810 0.8970 0.7262; neighbours 1 C at 1.09 Å
H ×8 at 0.3744 0.8354 0.7349; neighbours 1 C at 1.09 Å
H ×8 at 0.2930 0.6602 0.7847; neighbours 1 C at 1.10 Å
H ×8 at 0.2162 0.7435 0.7502; neighbours 1 C at 1.09 Å
H ×8 at 0.1713 0.6568 0.8100; neighbours 1 C at 1.10 Å
H ×8 at 0.1893 0.8470 0.9460; neighbours 1 C at 1.09 Å
H ×8 at 0.1081 0.7699 0.9066; neighbours 1 C at 1.10 Å
H ×8 at 0.1554 0.8527 0.8439; neighbours 1 C at 1.10 Å
H ×8 at 0.5782 0.7301 0.9452; neighbours 1 C at 1.10 Å
H ×8 at 0.6250 0.7178 0.8482; neighbours 1 C at 1.10 Å
H ×8 at 0.6184 0.6265 0.9132; neighbours 1 C at 1.10 Å
H ×8 at 0.4173 0.5859 0.7794; neighbours 1 C at 1.09 Å
H ×8 at 0.5289 0.5473 0.8127; neighbours 1 C at 1.10 Å
H ×8 at 0.5235 0.6357 0.7456; neighbours 1 C at 1.10 Å
H ×8 at 0.2723 0.7803 0.0520; neighbours 1 C at 1.10 Å
H ×8 at 0.3101 0.8838 0.0873; neighbours 1 C at 1.10 Å
H ×8 at 0.3532 0.7868 0.1322; neighbours 1 C at 1.10 Å
H ×8 at 0.5480 0.8707 1.0000; neighbours 1 C at 1.09 Å
H ×8 at 0.5192 0.8501 0.1015; neighbours 1 C at 1.10 Å
H ×8 at 0.4657 0.9385 0.0513; neighbours 1 C at 1.10 Å
H ×8 at 0.2929 0.6335 0.0419; neighbours 1 N at 1.03 Å
H ×8 at 0.5122 0.8725 0.8606; neighbours 1 N at 1.03 Å
C ×8 at 0.4287 0.5935 0.0497; neighbours 3 H at 1.09 Å, 1 N at 1.47 Å
C ×8 at 0.3107 0.5458 0.9542; neighbours 3 H at 1.09 Å, 1 N at 1.47 Å
C ×8 at 0.3900 0.9424 0.8582; neighbours 3 H at 1.09 Å, 1 N at 1.47 Å
C ×8 at 0.4468 0.8429 0.7576; neighbours 3 H at 1.09 Å, 1 N at 1.47 Å
C ×8 at 0.2319 0.7009 0.8011; neighbours 3 H at 1.09 Å, 1 N at 1.45 Å
C ×8 at 0.1722 0.8081 0.8933; neighbours 3 H at 1.09 Å, 1 N at 1.45 Å
C ×8 at 0.5811 0.6858 0.8937; neighbours 3 H at 1.10 Å, 1 N at 1.45 Å
C ×8 at 0.4885 0.6064 0.7978; neighbours 3 H at 1.09 Å, 1 N at 1.45 Å
C ×8 at 0.3337 0.8170 0.0748; neighbours 3 H at 1.10 Å, 1 N at 1.46 Å
C ×8 at 0.4900 0.8709 0.0436; neighbours 3 H at 1.09 Å, 1 N at 1.45 Å
I ×8 at 0.6876 0.9295 0.8381
N ×8 at 0.3459 0.6201 0.0015; neighbours 1 H at 1.03 Å, 2 C at 1.47 Å, 1 Zr at 2.37 Å
N ×8 at 0.4429 0.8607 0.8441; neighbours 1 H at 1.03 Å, 2 C at 1.47 Å, 1 Zr at 2.37 Å
N ×8 at 0.2518 0.7521 0.8724; neighbours 2 C at 1.45 Å, 1 Zr at 2.03 Å
N ×8 at 0.4858 0.6661 0.8648; neighbours 2 C at 1.45 Å, 1 Zr at 2.04 Å
N ×8 at 0.4125 0.8151 0.0181; neighbours 2 C at 1.45 Å, 1 Zr at 2.04 Å
Volume 449.5 Å³ per formula unit, formation energy -10.44 eV per formula unit

NiH36C12S6I4O6
Space group R-3 (No. 148), 195 atoms in the conventional cell
Cell: a = 11.612 Å, c = 19.240 Å
Ni ×3 at 0.3333 0.6667 0.6667; neighbours 6 O at 2.07 Å
H ×18 at 0.4254 0.1015 0.5256; neighbours 1 C at 1.09 Å
H ×18 at 0.3225 0.9341 0.4959; neighbours 1 C at 1.09 Å
H ×18 at 0.2997 0.9628 0.6298; neighbours 1 C at 1.09 Å
H ×18 at 0.2506 0.0138 0.3512; neighbours 1 C at 1.09 Å
H ×18 at 0.2773 0.0581 0.4764; neighbours 1 C at 1.09 Å
H ×18 at 0.2610 0.0485 0.6947; neighbours 1 C at 1.09 Å
C ×18 at 0.3592 0.0389 0.4844; neighbours 3 H at 1.09 Å, 1 S at 1.78 Å
C ×18 at 0.3254 0.9836 0.3478; neighbours 3 H at 1.09 Å, 1 S at 1.78 Å
S ×18 at 0.4568 0.0794 0.4073; neighbours 1 O at 1.53 Å, 2 C at 1.78 Å
I ×6 at 0.0000 0.0000 0.5740; neighbours 2 I at 2.85–3.28 Å
I ×6 at 0.0000 0.0000 0.2554; neighbours 1 I at 3.28 Å
O ×18 at 0.4977 0.2240 0.3929; neighbours 1 S at 1.53 Å, 1 Ni at 2.07 Å
Volume 749.0 Å³ per formula unit, formation energy -21.07 eV per formula unit